## Relaxed crystal structures (calculated, machine-learned potential, ±0.03 eV/atom)

### La6Sm2Cr5Fe3O24
Space group P1 (No. 1), 40 atoms in the conventional cell
Cell: a = 7.743 Å, b = 7.763 Å, c = 7.782 Å, α = 89.44 °, β = 89.97 °, γ = 90.00 °
La ×1; neighbours 12 O at 2.42–3.38 Å
La ×1; neighbours 12 O at 2.41–3.40 Å
La ×1; neighbours 12 O at 2.38–3.25 Å
La ×1; neighbours 12 O at 2.39–3.26 Å
La ×1; neighbours 12 O at 2.39–3.26 Å
La ×1; neighbours 12 O at 2.39–3.25 Å
Sm ×1; neighbours 10 O at 2.33–3.18 Å
Sm ×1; neighbours 10 O at 2.32–3.18 Å
Cr ×1; neighbours 6 O at 1.97–2.00 Å
Cr ×1; neighbours 6 O at 1.97–2.00 Å
Cr ×1; neighbours 6 O at 1.96–2.01 Å
Cr ×1; neighbours 6 O at 1.97–2.00 Å
Cr ×1; neighbours 6 O at 1.97–2.00 Å
Fe ×1; neighbours 6 O at 1.97–2.03 Å
Fe ×1; neighbours 6 O at 1.98–2.03 Å
Fe ×1; neighbours 6 O at 1.98–2.02 Å
O ×1; neighbours 2 Fe at 1.99 Å, 4 La at 2.44–3.25 Å
O ×1; neighbours 1 Cr at 1.98 Å, 1 Fe at 2.01 Å, 4 La at 2.43–3.26 Å
O ×1; neighbours 2 Cr at 2.00 Å, 4 La at 2.43–3.25 Å
O ×1; neighbours 2 Cr at 1.99 Å, 4 La at 2.43–3.24 Å
O ×1; neighbours 2 Fe at 1.97 Å, 2 La at 2.42–2.76 Å, 1 Sm at 2.55 Å
O ×1; neighbours 1 Cr at 1.96 Å, 1 Fe at 1.99 Å, 2 La at 2.42–2.76 Å, 1 Sm at 2.54 Å
O ×1; neighbours 2 Cr at 1.97 Å, 2 La at 2.41–2.72 Å, 1 Sm at 2.57 Å
O ×1; neighbours 2 Cr at 1.97 Å, 2 La at 2.42–2.73 Å, 1 Sm at 2.55 Å
O ×1; neighbours 1 Cr at 1.97 Å, 1 Fe at 2.02 Å, 2 Sm at 2.36–2.72 Å, 2 La at 2.62–3.40 Å
O ×1; neighbours 1 Cr at 1.97 Å, 1 Fe at 2.01 Å, 2 Sm at 2.36–2.72 Å, 2 La at 2.62–3.38 Å
O ×1; neighbours 1 Cr at 1.98 Å, 1 Fe at 2.03 Å, 4 La at 2.42–3.26 Å
O ×1; neighbours 1 Cr at 1.98 Å, 1 Fe at 2.03 Å, 4 La at 2.42–3.25 Å
O ×1; neighbours 1 Cr at 1.97 Å, 1 Fe at 2.01 Å, 2 Sm at 2.37–2.71 Å, 2 La at 2.63–3.38 Å
O ×1; neighbours 2 Cr at 1.99 Å, 2 Sm at 2.36–2.71 Å, 2 La at 2.62–3.38 Å
O ×1; neighbours 1 Cr at 1.99 Å, 1 Fe at 2.02 Å, 4 La at 2.42–3.25 Å
O ×1; neighbours 2 Cr at 2.00 Å, 4 La at 2.42–3.25 Å
O ×1; neighbours 2 Fe at 1.98 Å, 3 La at 2.39–3.07 Å, 1 Sm at 3.18 Å
O ×1; neighbours 2 Fe at 1.98 Å, 3 La at 2.41–3.18 Å, 1 Sm at 2.43 Å
O ×1; neighbours 2 Cr at 1.98 Å, 3 La at 2.38–3.01 Å, 1 Sm at 3.06 Å
O ×1; neighbours 2 Cr at 1.99 Å, 1 Sm at 2.32 Å, 3 La at 2.56–3.22 Å
O ×1; neighbours 1 Cr at 1.98 Å, 1 Fe at 2.00 Å, 1 Sm at 2.33 Å, 3 La at 2.54–3.23 Å
O ×1; neighbours 1 Cr at 1.97 Å, 1 Fe at 2.01 Å, 3 La at 2.39–3.06 Å, 1 Sm at 3.07 Å
O ×1; neighbours 2 Cr at 1.98 Å, 1 Sm at 2.40 Å, 3 La at 2.42–3.15 Å
O ×1; neighbours 2 Cr at 1.97 Å, 3 La at 2.39–3.04 Å, 1 Sm at 3.18 Å
Volume 467.7 Å³ per formula unit, formation energy -3.037 eV/atom

### LiVP3O9
Space group Pnma (No. 62), 56 atoms in the conventional cell
Cell: a = 9.138 Å, b = 7.166 Å, c = 12.218 Å
Li ×4; neighbours 3 O at 1.90–1.98 Å
V ×4; neighbours 6 O at 2.08–2.18 Å
P ×8; neighbours 4 O at 1.47–1.60 Å
P ×4; neighbours 4 O at 1.46–1.60 Å
O ×8; neighbours 1 P at 1.47 Å, 1 V at 2.09 Å
O ×8; neighbours 1 P at 1.50 Å, 1 Li at 1.98 Å, 1 V at 2.18 Å
O ×8; neighbours 2 P at 1.60 Å
O ×4; neighbours 2 P at 1.60 Å
O ×4; neighbours 1 P at 1.46 Å, 1 V at 2.08 Å
O ×4; neighbours 1 P at 1.50 Å, 1 Li at 1.90 Å, 1 V at 2.12 Å
Volume 200.0 Å³ per formula unit, formation energy -2.443 eV/atom